Relaxed crystal structure (calculated, from a machine-learned potential, ±0.03 eV per atom)

K2SbF5
Space group P2_1/c (No. 14), 32 atoms in the conventional cell
Cell: a = 7.488 Å, b = 6.435 Å, c = 12.530 Å, β = 115.56 °
K ×4 at 0.8466 0.7447 0.9551; neighbours 7 F at 2.56–3.38 Å
K ×4 at 0.5071 0.2626 0.8808; neighbours 9 F at 2.68–3.01 Å
Sb ×4 at 0.8223 0.2274 0.2036; neighbours 5 F at 1.95–2.12 Å
F ×4 at 0.5449 0.3004 0.1105; neighbours 1 Sb at 1.95 Å, 3 K at 2.70–2.85 Å
F ×4 at 0.8342 0.4199 0.0697; neighbours 1 Sb at 2.12 Å, 3 K at 2.56–2.76 Å
F ×4 at 0.7433 0.0048 0.0746; neighbours 1 Sb at 2.05 Å, 3 K at 2.58–2.84 Å
F ×4 at 0.7738 0.4543 0.3088; neighbours 1 Sb at 2.10 Å, 4 K at 2.56–3.38 Å
F ×4 at 0.7001 0.0252 0.2792; neighbours 1 Sb at 2.04 Å, 3 K at 2.64–2.68 Å
Volume 136.2 Å³ per formula unit, formation energy −22.34 eV per formula unit

---

Relaxed crystal structures (±1.5 kcal/mol per atom)

Nd11Ni4In9
Space group Cmmm (No. 65), 48 atoms in the conventional cell
Cell: a = 14.624 Å, b = 21.899 Å, c = 3.699 Å
Nd ×8 at 0.2444 0.1712 0.5000; neighbours 2 Ni at 2.82 Å, 6 In at 3.20–3.47 Å, 6 Nd at 3.46–3.88 Å
Nd ×4 at 0.5000 0.8744 0.5000; neighbours 4 Ni at 2.95 Å, 6 In at 3.31–3.37 Å, 7 Nd at 3.70–4.70 Å
Nd ×4 at 0.5000 0.6598 0.5000; neighbours 8 In at 3.31–3.49 Å, 6 Nd at 3.50–4.70 Å
Nd ×2 at 0.5000 0.5000 0.5000; neighbours 8 In at 3.26 Å, 6 Nd at 3.50–4.57 Å
Nd ×4 at 0.3123 0.0000 0.5000; neighbours 4 Ni at 2.95 Å, 6 In at 3.31–3.36 Å, 7 Nd at 3.70–4.57 Å
In ×8 at 0.6019 0.7653 0.0000; neighbours 1 In at 2.98 Å, 1 Ni at 3.00 Å, 8 Nd at 3.23–3.47 Å
In ×8 at 0.1509 0.0696 0.0000; neighbours 1 Ni at 2.95 Å, 1 In at 3.05 Å, 8 Nd at 3.20–3.49 Å
In ×2 at 0.5000 0.0000 0.0000; neighbours 4 Ni at 3.17 Å, 8 Nd at 3.31 Å
Ni ×8 at 0.3465 0.1022 0.0000; neighbours 6 Nd at 2.82–2.95 Å, 3 In at 2.95–3.17 Å
Volume 592.3 Å³ per formula unit, formation energy -338 kcal/mol

PaNi2Ga
Space group Fm-3m (No. 225), 16 atoms in the conventional cell
Cell: a = 6.322 Å
Pa ×4 at 0.5000 0.0000 0.0000; neighbours 8 Ni at 2.74 Å, 6 Ga at 3.16 Å, 12 Pa at 4.47 Å
Ga ×4 at 0.0000 0.5000 0.5000; neighbours 8 Ni at 2.74 Å, 6 Pa at 3.16 Å
Ni ×8 at 0.7500 0.2500 0.2500; neighbours 4 Ga at 2.74 Å, 4 Pa at 2.74 Å
Volume 63.2 Å³ per formula unit, formation energy -45 kcal/mol
Same arrangement of atoms: PmNi2In, CeAu2Sn, YbSmPd2, NaNdAu2

Mn2HO4
Space group P2/c (No. 13), 56 atoms in the conventional cell
Cell: a = 8.857 Å, b = 5.753 Å, c = 13.489 Å, β = 126.66 °
Mn ×4 at 0.3192 0.1209 0.9044; neighbours 6 O at 1.82–1.96 Å
Mn ×4 at 0.3132 0.6297 0.8980; neighbours 6 O at 1.86–2.13 Å
Mn ×4 at 0.0556 0.1307 0.1185; neighbours 6 O at 1.85–2.20 Å, 1 Mn at 2.82 Å
Mn ×4 at 0.0491 0.6207 0.1149; neighbours 6 O at 1.81–2.00 Å, 1 Mn at 2.82 Å
H ×4 at 0.7160 0.8725 0.4022; neighbours 1 O at 0.98 Å
H ×4 at 0.3271 0.6192 0.5588; neighbours 1 O at 0.99 Å
O ×4 at 0.7329 0.8836 0.7015; neighbours 3 Mn at 1.82–2.00 Å
O ×4 at 0.7483 0.3714 0.7117; neighbours 3 Mn at 1.92–1.94 Å
O ×4 at 0.0816 0.8739 0.3764; neighbours 3 Mn at 1.90–1.94 Å
O ×4 at 0.0653 0.3783 0.3691; neighbours 3 Mn at 1.81–1.99 Å
O ×4 at 0.4127 0.1259 0.5245; neighbours 3 Mn at 1.93–1.97 Å
O ×4 at 0.3941 0.6209 0.5206; neighbours 1 H at 0.99 Å, 3 Mn at 1.96–2.13 Å
O ×4 at 0.1460 0.6202 0.5690; neighbours 3 Mn at 1.92–2.00 Å
O ×4 at 0.1619 0.1248 0.5832; neighbours 1 H at 0.98 Å, 3 Mn at 1.95–2.20 Å
Volume 68.9 Å³ per formula unit, formation energy -277 kcal/mol